Relaxed crystal structure (computed, ±0.03 eV/atom)

### LuF3
Space group Fm-3m (No. 225), 16 atoms in the conventional cell
Cell: a = 5.419 Å
Lu ×4 at 0.0000 0.5000 0.0000
F ×8 at 0.7500 0.2500 0.2500
F ×4 at 0.5000 0.5000 0.0000
Volume 39.8 Å³ per formula unit, formation energy -4.044 eV/atom